Crystal structures (calculated, machine-learned potential, ±0.03 eV/atom)

### Mg2V3MoS8
Space group R-3m (No. 166), 42 atoms in the conventional cell
Cell: a = 7.237 Å, c = 17.767 Å
Mg ×6 at 0.3333 0.6667 0.7930
V ×9 at 0.3333 0.1667 0.6667
Mo ×3 at 0.0000 0.0000 0.5000
S ×18 at 0.9747 0.4873 0.7451
S ×6 at 0.0000 0.0000 0.7388
Volume 268.6 Å³ per formula unit, formation energy -1.106 eV/atom
Same arrangement of atoms: Mg2SmV3S8, Mg2Dy3TiS8, Mg2Dy3MoS8, Mg2NiMn3S8

### Mg2VMo3S8
Space group R3m (No. 160), 42 atoms in the conventional cell
Cell: a = 6.832 Å, c = 18.602 Å
Mg ×3 at 0.0000 0.0000 0.0280
Mg ×3 at 0.6667 0.3333 0.1913
V ×3 at 0.3333 0.6667 0.1888
Mo ×9 at 0.4668 0.5332 0.0061
S ×3 at 0.0000 0.0000 0.2460
S ×9 at 0.5002 0.4998 0.2694
S ×9 at 0.1779 0.3558 0.0964
S ×3 at 0.6667 0.3333 0.0648
Volume 250.7 Å³ per formula unit, formation energy -1.037 eV/atom
Same arrangement of atoms: Mg2FeMo3S8, Mg2VW3S8, Mg2FeW3S8, Mg2NiW3S8

### MgMoW2S6
Space group P3m1 (No. 156), 10 atoms in the conventional cell
Cell: a = 3.154 Å, c = 20.918 Å
Mg ×1 at 0.6667 0.3333 0.8488
Mo ×1 at 0.3333 0.6667 0.0525
W ×1 at 0.3333 0.6667 0.6413
W ×1 at 0.6667 0.3333 0.3465
S ×1 at 0.3333 0.6667 0.4214
S ×1 at 0.6667 0.3333 0.9773
S ×1 at 0.6667 0.3333 0.5664
S ×1 at 0.6667 0.3333 0.1271
S ×1 at 0.6667 0.3333 0.7167
S ×1 at 0.3333 0.6667 0.2715
Volume 180.2 Å³ per formula unit, formation energy -0.815 eV/atom

### MgMoW2S6
Space group P1 (No. 1), 10 atoms in the conventional cell
Cell: a = 3.152 Å, b = 3.152 Å, c = 31.454 Å, α = 87.72 °, β = 87.59 °, γ = 60.00 °
Mg ×1 at 0.4290 0.4337 0.4587
Mo ×1 at 0.5280 0.5160 0.1251
W ×1 at 0.0545 0.0666 0.5963
W ×1 at 0.8029 0.8011 0.3207
S ×1 at 0.4547 0.4553 0.3709
S ×1 at 0.8760 0.8617 0.0754
S ×1 at 0.4027 0.4124 0.5460
S ×1 at 0.8466 0.8370 0.1748
S ×1 at 0.3730 0.3875 0.6462
S ×1 at 0.4844 0.4802 0.2708
Volume 270.3 Å³ per formula unit, formation energy -0.786 eV/atom

### Mg2Mo3WS8
Space group R3m (No. 160), 42 atoms in the conventional cell
Cell: a = 7.172 Å, c = 17.480 Å
Mg ×3 at 0.3333 0.6667 0.5412
Mg ×3 at 0.3333 0.6667 0.7917
Mo ×9 at 0.4741 0.9481 0.0067
W ×3 at 0.3333 0.6667 0.1473
S ×3 at 0.3333 0.6667 0.4023
S ×9 at 0.1702 0.3404 0.0831
S ×9 at 0.4810 0.5190 0.2539
S ×3 at 0.3333 0.6667 0.9196
Volume 259.5 Å³ per formula unit, formation energy -0.889 eV/atom

### MgMoW2S6
Space group Cm (No. 8), 20 atoms in the conventional cell
Cell: a = 5.457 Å, b = 3.150 Å, c = 32.814 Å, β = 90.05 °
Mg ×2 at 0.5011 0.5000 0.7679
Mo ×2 at 0.8315 0.5000 0.8967
W ×2 at 0.8322 0.5000 0.4371
W ×2 at 0.6659 0.0000 0.6254
S ×2 at 0.8323 0.5000 0.5776
S ×2 at 0.6651 0.0000 0.9442
S ×2 at 0.6658 0.0000 0.4850
S ×2 at 0.6646 0.0000 0.8482
S ×2 at 0.6653 0.0000 0.3893
S ×2 at 0.8328 0.5000 0.6735
Volume 282.1 Å³ per formula unit, formation energy -0.767 eV/atom